# Relaxed crystal structure (calculated, machine-learned potential, ±3 kJ/mol per atom)

Li7Co3Mn2O12
Space group P1 (No. 1), 24 atoms in the conventional cell
Cell: a = 4.951 Å, b = 5.633 Å, c = 7.428 Å, α = 79.04 °, β = 71.45 °, γ = 89.99 °
Li ×1; neighbours 6 O at 1.99–2.11 Å
Li ×1; neighbours 6 O at 1.93–2.19 Å
Li ×1; neighbours 6 O at 1.98–2.20 Å
Li ×1; neighbours 6 O at 1.97–2.15 Å
Li ×1; neighbours 6 O at 1.97–2.25 Å
Li ×1; neighbours 6 O at 1.99–2.20 Å
Li ×1; neighbours 6 O at 1.97–2.09 Å
Mn ×1; neighbours 6 O at 1.83–1.95 Å, 1 Mn at 2.79 Å
Mn ×1; neighbours 6 O at 1.84–1.93 Å, 1 Mn at 2.79 Å
Co ×1; neighbours 6 O at 1.89–1.94 Å
Co ×1; neighbours 6 O at 1.89–1.95 Å
Co ×1; neighbours 6 O at 1.88–1.97 Å
O ×1; neighbours 2 Mn at 1.92 Å, 1 Co at 1.95 Å, 3 Li at 2.08–2.20 Å
O ×1; neighbours 1 Mn at 1.93 Å, 2 Co at 1.94 Å, 3 Li at 2.08–2.13 Å
O ×1; neighbours 2 Co at 1.88 Å, 4 Li at 1.94–2.09 Å
O ×1; neighbours 2 Mn at 1.89 Å, 4 Li at 1.97–2.14 Å
O ×1; neighbours 2 Co at 1.92 Å, 1 Mn at 1.95 Å, 3 Li at 2.10–2.15 Å
O ×1; neighbours 2 Co at 1.89 Å, 4 Li at 1.93–2.07 Å
O ×1; neighbours 2 Mn at 1.93 Å, 1 Co at 1.94 Å, 3 Li at 2.05–2.24 Å
O ×1; neighbours 3 Co at 1.90 Å, 3 Li at 2.08–2.13 Å
O ×1; neighbours 1 Mn at 1.84 Å, 1 Co at 1.95 Å, 4 Li at 1.99–2.15 Å
O ×1; neighbours 2 Mn at 1.91 Å, 1 Co at 1.97 Å, 3 Li at 2.05–2.25 Å
O ×1; neighbours 2 Co at 1.89 Å, 4 Li at 1.97–1.99 Å
O ×1; neighbours 1 Mn at 1.83 Å, 1 Co at 1.95 Å, 4 Li at 1.99–2.17 Å
Volume 192.4 Å³ per formula unit, formation energy −4511 kJ/mol